# Crystal structures (calculated, from a machine-learned potential, ±0.03 eV/atom)

### Cr3P2O8
Space group P2_1/c (No. 14), 26 atoms in the conventional cell
Cell: a = 5.195 Å, b = 8.332 Å, c = 8.895 Å, β = 122.39 °
Cr ×4 at 0.2329 0.8788 0.9041
Cr ×2 at 0.5000 0.5000 0.0000
P ×4 at 0.7450 0.7040 0.8024
O ×4 at 0.5269 0.6954 0.8662
O ×4 at 0.0780 0.6718 0.9503
O ×4 at 0.6369 0.5863 0.6462
O ×4 at 0.7620 0.8752 0.7374
Volume 162.6 Å³ per formula unit, formation energy -2.295 eV/atom

### Li8CoNi9O20
Space group Pm (No. 6), 76 atoms in the conventional cell
Cell: a = 11.388 Å, b = 2.780 Å, c = 21.003 Å, β = 96.84 °
Li: neighbours 5 to 6 O at 1.89–2.40 Å
Co: neighbours 6 O at 1.88–1.92 Å
Ni: neighbours 6 O at 1.84–2.15 Å
O: neighbours 1 to 3 Ni at 1.84–2.15 Å, 1 to 3 Li at 1.89–2.40 Å, 0 to 2 Co at 1.88–1.92 Å
Volume 330.2 Å³ per formula unit, formation energy -1.455 eV/atom

### Li24Cr7Ti5O36
Space group P1 (No. 1), 72 atoms in the conventional cell
Cell: a = 4.966 Å, b = 9.605 Å, c = 13.176 Å, α = 80.83 °, β = 79.21 °, γ = 85.36 °
Li: neighbours 6 O at 1.99–2.27 Å
Ti: neighbours 6 O at 1.88–2.05 Å, 0 to 1 Ti at 2.89 Å
Cr: neighbours 6 O at 1.81–2.00 Å
O: neighbours 0 to 2 Cr at 1.81–2.00 Å, 0 to 2 Ti at 1.88–2.05 Å, 4 Li at 1.99–2.27 Å
Volume 608.6 Å³ per formula unit, formation energy -2.505 eV/atom

### NaNdFeWO6
Space group P2_1 (No. 4), 20 atoms in the conventional cell
Cell: a = 5.457 Å, b = 5.486 Å, c = 7.892 Å, β = 90.48 °
Na ×2 at 0.7505 0.9864 0.5000
Nd ×2 at 0.7596 0.0621 0.0012
Fe ×2 at 0.7511 0.5204 0.2550
W ×2 at 0.7405 0.5142 0.7332
O ×2 at 0.9467 0.7839 0.8069
O ×2 at 0.9735 0.8074 0.1940
O ×2 at 0.4561 0.7005 0.7203
O ×2 at 0.5719 0.2179 0.7171
O ×2 at 0.6611 0.4903 0.9912
O ×2 at 0.8279 0.5416 0.5133
Volume 118.1 Å³ per formula unit, formation energy -2.565 eV/atom

---

# CeO2 with oxides of the lanthanides (±50 kJ/mol)

| element | reaction | reaction energy per formula unit formed (kJ/mol) |
| --- | --- | --- |
| Nd | Nd2O3 + 8 CeO2 ⟶ Ce8Nd2O19 | 70 |
| Gd | Gd2O3 + 8 CeO2 ⟶ Ce8Gd2O19 | 81 |
| Yb | Yb2O3 + 8 CeO2 ⟶ Yb2Ce8O19 | 114 |